## Relaxed crystal structure (calculated, ±0.7 kcal/mol per atom)

### CsZnTmSe3
Space group Cmcm (No. 63), 24 atoms in the conventional cell
Cell: a = 4.103 Å, b = 15.714 Å, c = 10.781 Å
Cs ×4 at 0.5000 0.2421 0.7500; neighbours 8 Se at 3.58–3.83 Å
Tm ×4 at 0.0000 0.0000 0.0000; neighbours 6 Se at 2.83 Å
Zn ×4 at 0.0000 0.4601 0.7500; neighbours 4 Se at 2.43–2.54 Å
Se ×8 at 0.0000 0.3821 0.9446; neighbours 1 Zn at 2.43 Å, 2 Tm at 2.83 Å, 3 Cs at 3.67–3.83 Å
Se ×4 at 0.0000 0.0551 0.7500; neighbours 2 Zn at 2.54 Å, 2 Tm at 2.83 Å, 2 Cs at 3.58 Å
Volume 173.8 Å³ per formula unit, formation energy -232 kcal/mol